Reactions of solids, 0 K (calculated, machine-learned potential)

3 ZnF2 + 2 AlCl3 ⟶ 3 ZnCl2 + 2 AlF3   -132 ± 3 kcal/mol
3 Ag2O + 2 GaI3 ⟶ 6 AgI + Ga2O3   -220 ± 7 kcal/mol
2 LiBr + BaO ⟶ Li2O + BaBr2   -25 ± 2 kcal/mol
3 Cs2S + 2 NdI3 ⟶ 6 CsI + Nd2S3   -236 ± 9 kcal/mol